Crystal structures (computed, ±0.03 eV per atom)

MgYbFe2O4
Space group R-3m (No. 166), 24 atoms in the conventional cell
Cell: a = 3.175 Å, c = 32.807 Å
Yb ×3 at 0.0000 0.0000 0.0000; neighbours 6 O at 2.18 Å
Mg ×3 at 0.6667 0.3333 0.8333; neighbours 6 O at 2.16 Å
Fe ×6 at 0.0000 0.0000 0.7602; neighbours 4 O at 1.90–2.22 Å
O ×6 at 0.0000 0.0000 0.8682; neighbours 3 Mg at 2.16 Å, 3 Fe at 2.22 Å
O ×6 at 0.0000 0.0000 0.7024; neighbours 1 Fe at 1.90 Å, 3 Yb at 2.18 Å
Volume 95.5 Å³ per formula unit, formation energy -17.18 eV per formula unit
Same arrangement of atoms: MgInFe2O4, MgTmFe2O4, MgDyMn2O4

MgZn2Fe4O8
Space group P-1 (No. 2), 15 atoms in the conventional cell
Cell: a = 5.875 Å, b = 5.887 Å, c = 6.169 Å, α = 91.46 °, β = 116.64 °, γ = 119.80 °
Mg ×1 at 0.5000 0.0000 0.5000; neighbours 6 O at 2.07–2.11 Å
Zn ×2 at 0.7961 0.1510 0.9567; neighbours 4 O at 1.85–2.07 Å
Fe ×1 at 0.5000 0.5000 0.5000; neighbours 6 O at 1.98–2.13 Å
Fe ×1 at 0.0000 0.0000 0.5000; neighbours 6 O at 1.97–2.10 Å
Fe ×1 at 0.5000 0.5000 0.0000; neighbours 6 O at 2.10–2.27 Å
Fe ×1 at 0.0000 0.5000 0.5000; neighbours 6 O at 1.96–2.08 Å
O ×2 at 0.5206 0.2521 0.2694; neighbours 1 Zn at 2.04 Å, 3 Fe at 2.07–2.24 Å, 1 Mg at 2.08 Å
O ×2 at 0.9581 0.7341 0.6909; neighbours 1 Zn at 1.85 Å, 3 Fe at 1.96 Å
O ×2 at 0.5144 0.7535 0.2587; neighbours 1 Zn at 2.07 Å, 3 Fe at 2.10–2.13 Å, 1 Mg at 2.11 Å
O ×2 at 0.9788 0.2443 0.7277; neighbours 1 Zn at 2.06 Å, 1 Mg at 2.07 Å, 3 Fe at 2.07–2.27 Å
Volume 156.8 Å³ per formula unit, formation energy -25.97 eV per formula unit

MgZn2Fe4O8
Space group Cm (No. 8), 30 atoms in the conventional cell
Cell: a = 10.237 Å, b = 5.883 Å, c = 6.835 Å, β = 129.91 °
Mg ×2 at 0.3715 0.5000 0.0914; neighbours 6 O at 2.03–2.17 Å
Zn ×4 at 0.5877 0.7482 0.5925; neighbours 5 O at 1.97–2.11 Å
Fe ×2 at 0.1249 0.0000 0.1042; neighbours 6 O at 1.98–2.18 Å, 1 Fe at 2.50 Å
Fe ×2 at 0.1637 0.5000 0.1963; neighbours 6 O at 1.90–2.25 Å, 1 Fe at 2.65 Å
Fe ×2 at 0.3726 0.0000 0.1118; neighbours 6 O at 1.94–2.12 Å, 2 Fe at 2.50–2.65 Å
Fe ×2 at 0.3758 0.0000 0.6816; neighbours 4 O at 1.92–2.15 Å
O ×2 at 0.6225 0.0000 0.4302; neighbours 2 Fe at 1.90–2.03 Å, 2 Zn at 2.01 Å
O ×2 at 0.6134 0.0000 0.8246; neighbours 2 Fe at 1.95–2.25 Å, 1 Mg at 2.03 Å, 2 Zn at 2.06 Å
O ×4 at 0.3262 0.7446 0.2790; neighbours 3 Fe at 1.99–2.18 Å, 1 Zn at 2.10 Å, 1 Mg at 2.17 Å
O ×4 at 0.9447 0.2669 0.9767; neighbours 4 Fe at 2.04–2.20 Å, 1 Mg at 2.10 Å
O ×2 at 0.6328 0.5000 0.4182; neighbours 2 Fe at 1.92–2.10 Å, 2 Zn at 2.11 Å, 1 Mg at 2.12 Å
O ×2 at 0.6305 0.5000 0.8203; neighbours 2 Fe at 1.94–1.98 Å, 2 Zn at 1.97 Å
Volume 157.9 Å³ per formula unit, formation energy -25.34 eV per formula unit

MgZn2Fe4O8
Space group Imm2 (No. 44), 30 atoms in the conventional cell
Cell: a = 5.816 Å, b = 5.837 Å, c = 10.290 Å
Mg ×2 at 0.5000 0.0000 0.2470; neighbours 4 O at 1.97–2.00 Å
Zn ×4 at 0.2469 0.0000 0.4288; neighbours 5 O at 2.04–2.10 Å
Fe ×2 at 0.5000 0.5000 0.4954; neighbours 4 O at 1.91–1.93 Å
Fe ×2 at 0.0000 0.5000 0.2552; neighbours 4 O at 1.93–1.98 Å
Fe ×4 at 0.5000 0.2649 0.0769; neighbours 5 O at 2.04–2.08 Å
O ×4 at 0.0000 0.7546 0.3752; neighbours 2 Fe at 1.93–2.08 Å, 2 Zn at 2.10 Å
O ×4 at 0.7417 0.5000 0.1301; neighbours 3 Fe at 1.98–2.04 Å, 1 Zn at 2.07 Å
O ×4 at 0.7323 0.0000 0.1032; neighbours 3 Fe at 1.91–2.07 Å, 1 Mg at 2.00 Å
O ×4 at 0.5000 0.7707 0.3869; neighbours 1 Fe at 1.93 Å, 1 Mg at 1.97 Å, 2 Zn at 2.04 Å
Volume 174.7 Å³ per formula unit, formation energy -21.23 eV per formula unit

MgZn2Fe4O8
Space group P1 (No. 1), 15 atoms in the conventional cell
Cell: a = 2.909 Å, b = 5.198 Å, c = 11.330 Å, α = 82.33 °, β = 86.95 °, γ = 75.37 °
Mg ×1 at 0.3055 0.3976 0.7310; neighbours 4 O at 1.90–1.95 Å
Zn ×1 at 0.5287 0.8879 0.8550; neighbours 5 O at 1.99–2.11 Å
Zn ×1 at 0.4579 0.2500 0.2523; neighbours 5 O at 2.02–2.17 Å
Fe ×1 at 0.0091 0.7972 0.1110; neighbours 5 O at 1.89–2.10 Å
Fe ×1 at 0.7829 0.3356 0.9646; neighbours 6 O at 2.00–2.25 Å
Fe ×1 at 0.2028 0.7186 0.4080; neighbours 6 O at 2.05–2.25 Å
Fe ×1 at 0.9383 0.2143 0.5001; neighbours 5 O at 1.92–2.01 Å
O ×1 at 0.8755 0.4385 0.3500; neighbours 3 Fe at 1.92–2.25 Å, 2 Zn at 2.08–2.17 Å
O ×1 at 0.3244 0.4332 0.5620; neighbours 1 Mg at 1.90 Å, 3 Fe at 2.00–2.12 Å
O ×1 at 0.1625 0.6094 0.8640; neighbours 1 Mg at 1.95 Å, 2 Zn at 1.99–2.03 Å, 2 Fe at 2.18–2.25 Å
O ×1 at 0.6058 0.5151 0.1116; neighbours 3 Fe at 1.97–2.10 Å, 1 Zn at 2.07 Å
O ×1 at 0.0642 0.9568 0.2486; neighbours 2 Fe at 1.89–2.05 Å, 2 Zn at 2.02–2.13 Å
O ×1 at 0.8976 0.1676 0.7947; neighbours 2 Mg at 1.94 Å, 2 Zn at 2.04–2.11 Å, 1 Fe at 2.19 Å
O ×1 at 0.4356 0.0200 0.0183; neighbours 4 Fe at 2.03–2.22 Å, 1 Zn at 2.04 Å
O ×1 at 0.5633 0.9582 0.4788; neighbours 4 Fe at 1.97–2.14 Å
Volume 164.3 Å³ per formula unit, formation energy -25.38 eV per formula unit

MgZnFe4O8
Space group Cm (No. 8), 28 atoms in the conventional cell
Cell: a = 14.667 Å, b = 2.882 Å, c = 9.017 Å, β = 123.94 °
Mg ×2 at 0.3309 0.0000 0.8261; neighbours 5 O at 2.02–2.08 Å
Zn ×2 at 0.6934 0.0000 0.1552; neighbours 5 O at 2.03–2.10 Å
Fe ×2 at 0.9115 0.5000 0.1940; neighbours 5 O at 1.86–2.03 Å
Fe ×2 at 0.8611 0.0000 0.5029; neighbours 6 O at 1.91–2.15 Å
Fe ×2 at 0.1623 0.0000 0.4797; neighbours 6 O at 1.91–2.16 Å
Fe ×2 at 0.1124 0.5000 0.7871; neighbours 5 O at 1.86–2.03 Å
O ×2 at 0.1616 0.0000 0.7014; neighbours 3 Fe at 1.95–2.01 Å, 1 Mg at 2.08 Å
O ×2 at 0.0635 0.5000 0.3533; neighbours 3 Fe at 1.86–1.91 Å
O ×2 at 0.9602 0.5000 0.6308; neighbours 3 Fe at 1.86–1.91 Å
O ×2 at 0.8651 0.0000 0.2847; neighbours 3 Fe at 1.96–2.00 Å, 1 Zn at 2.10 Å
O ×2 at 0.8810 0.0000 0.0131; neighbours 2 Mg at 2.02 Å, 2 Fe at 2.03 Å
O ×2 at 0.7331 0.5000 0.3467; neighbours 3 Fe at 1.98–2.15 Å, 2 Zn at 2.07 Å
O ×2 at 0.1396 0.0000 0.9660; neighbours 2 Zn at 2.03 Å, 2 Fe at 2.03 Å
O ×2 at 0.2909 0.5000 0.6371; neighbours 3 Fe at 1.98–2.16 Å, 2 Mg at 2.05 Å
Volume 158.1 Å³ per formula unit, formation energy -25.41 eV per formula unit

* * *

Crystal structure (±0.03 eV/atom)

MgZn2Fe4O8
Space group Pm (No. 6), 15 atoms in the conventional cell
Cell: a = 7.728 Å, b = 3.101 Å, c = 7.969 Å, β = 117.58 °
Mg ×1 at 0.4494 0.5000 0.9023; neighbours 6 O at 2.01–2.25 Å
Zn ×1 at 0.1139 0.0000 0.8593; neighbours 4 O at 1.91–2.05 Å
Zn ×1 at 0.8752 0.0000 0.1339; neighbours 4 O at 1.91–2.01 Å
Fe ×1 at 0.6521 0.5000 0.7137; neighbours 6 O at 2.01–2.13 Å, 1 Fe at 2.60 Å
Fe ×1 at 0.1881 0.0000 0.5187; neighbours 5 O at 1.94–2.29 Å
Fe ×1 at 0.8484 0.5000 0.5225; neighbours 6 O at 1.97–2.22 Å, 1 Fe at 2.60 Å
Fe ×1 at 0.4118 0.0000 0.2818; neighbours 4 O at 1.83–1.92 Å
O ×1 at 0.5554 0.5000 0.4159; neighbours 4 Fe at 1.92–2.13 Å
O ×1 at 0.8362 0.0000 0.7165; neighbours 1 Zn at 1.91 Å, 4 Fe at 2.10–2.22 Å
O ×1 at 0.1669 0.0000 0.2625; neighbours 2 Fe at 1.83–1.97 Å, 1 Zn at 2.00 Å
O ×1 at 0.4613 0.0000 0.7034; neighbours 3 Fe at 1.94–2.12 Å, 2 Mg at 2.25 Å
O ×1 at 0.7393 0.5000 0.9943; neighbours 2 Zn at 1.91 Å, 1 Mg at 2.01 Å, 1 Fe at 2.01 Å
O ×1 at 0.1440 0.5000 0.7075; neighbours 2 Zn at 2.05 Å, 3 Fe at 2.07–2.29 Å, 1 Mg at 2.14 Å
O ×1 at 0.3878 0.0000 0.0364; neighbours 1 Fe at 1.88 Å, 1 Zn at 1.92 Å, 2 Mg at 2.06 Å
O ×1 at 0.8875 0.0000 0.3919; neighbours 3 Fe at 1.97–2.06 Å, 1 Zn at 2.01 Å
Volume 169.3 Å³ per formula unit, formation energy -1.738 eV/atom